Crystal structures (computed, ±1.2 kcal/mol per atom)

Na2AlCPO7
Space group P2_1/m (No. 11), 24 atoms in the conventional cell
Cell: a = 5.094 Å, b = 6.301 Å, c = 8.785 Å, β = 91.73 °
Na ×4 at 0.7288 0.5076 0.2768; neighbours 6 O at 2.22–2.86 Å
Al ×2 at 0.2830 0.2500 0.1472; neighbours 6 O at 1.85–1.98 Å
P ×2 at 0.2230 0.7500 0.0689; neighbours 4 O at 1.52–1.55 Å
C ×2 at 0.2123 0.2500 0.4118; neighbours 3 O at 1.24–1.31 Å
O ×2 at 0.8357 0.7500 0.4507; neighbours 1 C at 1.24 Å, 2 Na at 2.22 Å
O ×2 at 0.4443 0.2500 0.3556; neighbours 1 C at 1.29 Å, 1 Al at 1.98 Å, 2 Na at 2.30 Å
O ×2 at 0.0297 0.2500 0.3033; neighbours 1 C at 1.31 Å, 1 Al at 1.91 Å, 2 Na at 2.24 Å
O ×4 at 0.2931 0.9471 0.1619; neighbours 1 P at 1.52 Å, 1 Al at 1.91 Å, 1 Na at 2.43 Å
O ×2 at 0.6234 0.2500 0.0787; neighbours 1 P at 1.53 Å, 1 Al at 1.85 Å, 2 Na at 2.43 Å
O ×2 at 0.9248 0.7500 0.0288; neighbours 1 P at 1.55 Å, 1 Al at 1.85 Å, 2 Na at 2.86 Å
Volume 140.9 Å³ per formula unit, formation energy -695 kcal/mol

Nb2AlC
Space group P6_3/mmc (No. 194), 8 atoms in the conventional cell
Cell: a = 3.106 Å, c = 13.808 Å
Nb ×4 at 0.3333 0.6667 0.0893; neighbours 3 C at 2.18 Å, 3 Al at 2.85 Å, 9 Nb at 3.05–3.11 Å
Al ×2 at 0.3333 0.6667 0.7500; neighbours 6 Nb at 2.85 Å
C ×2 at 0.0000 0.0000 0.0000; neighbours 6 Nb at 2.18 Å
Volume 57.7 Å³ per formula unit, formation energy -56 kcal/mol

Nb3Al2C
Space group P4_132 (No. 213), 24 atoms in the conventional cell
Cell: a = 7.070 Å
Nb ×12 at 0.7949 0.9551 0.3750; neighbours 2 C at 2.21 Å, 6 Al at 2.91–3.02 Å, 8 Nb at 2.94–3.65 Å
Al ×8 at 0.1802 0.8198 0.3198; neighbours 3 Al at 2.62 Å, 9 Nb at 2.91–3.02 Å
C ×4 at 0.8750 0.1250 0.6250; neighbours 6 Nb at 2.21 Å
Volume 88.4 Å³ per formula unit, formation energy -71 kcal/mol

TiNbAlC
Space group P-3m1 (No. 164), 8 atoms in the conventional cell
Cell: a = 3.077 Å, c = 13.765 Å
Ti ×2 at 0.6667 0.3333 0.9166; neighbours 3 C at 2.12 Å, 3 Al at 2.86 Å, 9 Ti at 2.90–3.08 Å
Nb ×2 at 0.3333 0.6667 0.4096; neighbours 3 C at 2.17 Å, 3 Al at 2.87 Å, 9 Nb at 3.06–3.08 Å
Al ×2 at 0.3333 0.6667 0.7537; neighbours 3 Ti at 2.86 Å, 3 Nb at 2.87 Å
C ×1 at 0.0000 0.0000 0.5000; neighbours 6 Nb at 2.17 Å
C ×1 at 0.0000 0.0000 0.0000; neighbours 6 Ti at 2.12 Å
Volume 56.4 Å³ per formula unit, formation energy -63 kcal/mol

Nd3AlC
Space group Pm-3m (No. 221), 5 atoms in the conventional cell
Cell: a = 5.031 Å
Nd ×3 at 0.5000 0.5000 0.0000; neighbours 2 C at 2.52 Å, 8 Nd at 3.56 Å, 4 Al at 3.56 Å
Al ×1 at 0.0000 0.0000 0.0000; neighbours 12 Nd at 3.56 Å
C ×1 at 0.5000 0.5000 0.5000; neighbours 6 Nd at 2.52 Å
Volume 127.4 Å³ per formula unit, formation energy -38 kcal/mol

Ni9Al3C
Space group P4/mmm (No. 123), 13 atoms in the conventional cell
Cell: a = 3.687 Å, c = 10.477 Å
Al ×2 at 0.0000 0.0000 0.8156; neighbours 12 Ni at 2.46–2.67 Å
Al ×1 at 0.0000 0.0000 0.5000; neighbours 12 Ni at 2.49–2.61 Å
Ni ×2 at 0.5000 0.5000 0.8232; neighbours 1 C at 1.85 Å, 8 Ni at 2.52–2.61 Å, 4 Al at 2.61 Å
Ni ×1 at 0.5000 0.5000 0.5000; neighbours 8 Ni at 2.49 Å, 4 Al at 2.61 Å
Ni ×2 at 0.5000 0.0000 0.0000; neighbours 2 C at 1.84 Å, 8 Ni at 2.61 Å, 4 Al at 2.67 Å
Ni ×4 at 0.5000 0.0000 0.3402; neighbours 4 Al at 2.46–2.49 Å, 8 Ni at 2.49–2.61 Å
C ×1 at 0.5000 0.5000 0.0000; neighbours 6 Ni at 1.84 Å
Volume 142.4 Å³ per formula unit, formation energy -106 kcal/mol